Relaxed crystal structures (computed, from a machine-learned potential, ±0.05 eV per atom)

### KIrNCl5O2
Space group P2_1/c (No. 14), 40 atoms in the conventional cell
Cell: a = 5.850 Å, b = 22.389 Å, c = 8.754 Å, β = 128.12 °
K ×4 at 0.8527 0.8162 0.7831; neighbours 1 O at 2.94 Å, 10 Cl at 3.17–3.85 Å
Ir ×4 at 0.6574 0.6251 0.7551; neighbours 1 N at 1.77 Å, 5 Cl at 2.29–2.35 Å
N ×4 at 0.8958 0.5794 0.7451; neighbours 1 O at 1.12 Å, 1 Ir at 1.77 Å
Cl ×4 at 0.5729 0.6947 0.5245; neighbours 1 Ir at 2.35 Å, 3 K at 3.26–3.39 Å
Cl ×4 at 0.9757 0.3123 0.9969; neighbours 1 Ir at 2.35 Å, 3 K at 3.17–3.85 Å
Cl ×4 at 0.2647 0.5686 0.5021; neighbours 1 Ir at 2.35 Å, 1 K at 3.23 Å
Cl ×4 at 0.2904 0.4382 0.0124; neighbours 1 Ir at 2.34 Å, 1 K at 3.49 Å
Cl ×4 at 0.3306 0.6773 0.7646; neighbours 1 Ir at 2.29 Å, 2 K at 3.33–3.58 Å
O ×4 at 0.0279 0.5464 0.7337; neighbours 1 N at 1.12 Å
O ×4 at 0.4153 0.9099 0.6524; neighbours 1 K at 2.94 Å
Volume 225.5 Å³ per formula unit, formation energy −5.20 eV per formula unit

---

### CaCuF5
Space group P-1 (No. 2), 14 atoms in the conventional cell
Cell: a = 5.454 Å, b = 5.456 Å, c = 7.422 Å, α = 69.99 °, β = 70.02 °, γ = 71.28 °
Ca ×2 at 0.4528 0.5462 0.7495; neighbours 7 F at 2.19–2.44 Å
Cu ×1 at 0.0000 0.0000 0.0000; neighbours 6 F at 1.84–1.90 Å
Cu ×1 at 0.0000 0.0000 0.5000; neighbours 6 F at 1.83–1.91 Å
F ×2 at 0.9293 0.0691 0.2497; neighbours 2 Cu at 1.90 Å, 1 Ca at 2.44 Å
F ×2 at 0.2522 0.2007 0.3815; neighbours 1 Cu at 1.83 Å, 1 Ca at 2.21 Å
F ×2 at 0.7932 0.7511 0.1166; neighbours 1 Cu at 1.84 Å, 1 Ca at 2.19 Å
F ×2 at 0.3026 0.7211 0.0274; neighbours 1 Cu at 1.87 Å, 2 Ca at 2.29–2.35 Å
F ×2 at 0.2740 0.6928 0.4736; neighbours 1 Cu at 1.87 Å, 2 Ca at 2.28–2.35 Å
Volume 94.9 Å³ per formula unit, formation energy −18.31 eV per formula unit

---

### V3H4NO8
Space group P-1 (No. 2), 32 atoms in the conventional cell
Cell: a = 4.969 Å, b = 7.754 Å, c = 8.326 Å, α = 88.73 °, β = 89.83 °, γ = 85.12 °
V ×2 at 0.5846 0.5750 0.2488; neighbours 6 O at 1.60–2.28 Å
V ×2 at 0.0699 0.6886 0.0490; neighbours 5 O at 1.61–2.00 Å
V ×2 at 0.9344 0.3122 0.5591; neighbours 5 O at 1.59–1.98 Å
H ×2 at 0.5322 0.1496 0.3626; neighbours 1 N at 1.02 Å
H ×2 at 0.6060 0.8852 0.8135; neighbours 1 N at 1.03 Å
H ×2 at 0.5079 0.0527 0.6915; neighbours 1 N at 1.03 Å
H ×2 at 0.2739 0.9420 0.7827; neighbours 1 N at 1.02 Å
N ×2 at 0.5379 0.0677 0.2680; neighbours 4 H at 1.02 Å
O ×2 at 0.9420 0.8300 0.5618; neighbours 1 V at 1.59 Å
O ×2 at 0.3734 0.4307 0.2527; neighbours 1 V at 1.60 Å
O ×2 at 0.0477 0.1669 0.0793; neighbours 1 V at 1.61 Å
O ×2 at 0.6063 0.2642 0.9066; neighbours 2 V at 1.72–1.97 Å
O ×2 at 0.6045 0.2618 0.6019; neighbours 2 V at 1.75–1.97 Å
O ×2 at 0.8130 0.5071 0.0853; neighbours 3 V at 1.83–2.00 Å
O ×2 at 0.8125 0.5058 0.4147; neighbours 3 V at 1.83–1.98 Å
O ×2 at 0.9174 0.7605 0.2444; neighbours 3 V at 1.85–2.28 Å
Volume 159.8 Å³ per formula unit, formation energy −28.16 eV per formula unit

---

### Ba5In4Te4S7
Space group Imm2 (No. 44), 40 atoms in the conventional cell
Cell: a = 4.358 Å, b = 38.812 Å, c = 7.319 Å
Ba ×2 at 0.5000 0.5000 0.6543; neighbours 6 S at 3.18–3.24 Å, 2 Te at 4.31 Å
Ba ×4 at 0.0000 0.8153 0.5034; neighbours 4 S at 3.09 Å, 4 Te at 3.68–3.70 Å
Ba ×4 at 0.0000 0.8865 0.0037; neighbours 6 S at 3.22–3.27 Å, 2 Te at 3.77 Å
In ×4 at 0.5000 0.9457 0.6455; neighbours 2 S at 2.45 Å, 2 Te at 2.77 Å
In ×4 at 0.5000 0.8018 0.0264; neighbours 2 S at 2.42–2.45 Å, 2 Te at 2.78 Å
Te ×4 at 0.0000 0.9105 0.5032; neighbours 2 In at 2.77 Å, 4 Ba at 3.70–4.31 Å
Te ×4 at 0.0000 0.7591 0.0953; neighbours 2 In at 2.78 Å, 3 Ba at 3.68–3.70 Å
S ×2 at 0.5000 0.0000 0.4712; neighbours 2 In at 2.46 Å, 2 Ba at 3.18 Å
S ×4 at 0.5000 0.9476 0.9806; neighbours 1 In at 2.45 Å, 4 Ba at 3.22–3.24 Å
S ×4 at 0.5000 0.8476 0.2571; neighbours 1 In at 2.45 Å, 4 Ba at 3.09–3.24 Å
S ×4 at 0.5000 0.8415 0.7715; neighbours 1 In at 2.42 Å, 4 Ba at 3.10–3.27 Å
Volume 618.9 Å³ per formula unit, formation energy −31.17 eV per formula unit

---

Relaxed crystal structures (±0.7 kcal/mol per atom)

### Na4GaSi2GePO12
Space group Cc (No. 9), 84 atoms in the conventional cell
Cell: a = 14.990 Å, b = 8.716 Å, c = 8.638 Å, β = 124.89 °
Na ×4 at 0.3158 0.9291 0.3802; neighbours 8 O at 2.31–2.94 Å
Na ×4 at 0.4876 0.3808 0.7629; neighbours 7 O at 2.32–2.84 Å
Na ×4 at 0.1850 0.4439 0.1114; neighbours 8 O at 2.38–2.90 Å
Na ×4 at 0.2428 0.2496 0.4919; neighbours 6 O at 2.34–2.47 Å
Ga ×4 at 0.1054 0.2593 0.6494; neighbours 6 O at 1.85–2.14 Å
Si ×4 at 0.4989 0.0402 0.7443; neighbours 4 O at 1.59–1.65 Å
Si ×4 at 0.3571 0.6018 0.4638; neighbours 4 O at 1.59–1.65 Å
Ge ×4 at 0.3946 0.2518 0.3514; neighbours 6 O at 1.83–2.01 Å
P ×4 at 0.1472 0.1097 0.0390; neighbours 4 O at 1.51–1.55 Å
O ×4 at 0.1585 0.1408 0.8788; neighbours 1 P at 1.51 Å, 1 Ga at 1.95 Å, 1 Na at 2.43 Å
O ×4 at 0.0844 0.4446 0.7296; neighbours 1 Si at 1.59 Å, 1 Ga at 1.85 Å, 2 Na at 2.45–2.73 Å
O ×4 at 0.9673 0.1698 0.5070; neighbours 1 Si at 1.59 Å, 1 Ga at 1.87 Å, 2 Na at 2.34–2.94 Å
O ×4 at 0.3518 0.3732 0.1469; neighbours 1 Si at 1.64 Å, 1 Ge at 1.83 Å, 2 Na at 2.42–2.72 Å
O ×4 at 0.4175 0.0731 0.2628; neighbours 1 Si at 1.65 Å, 1 Ge at 1.85 Å, 2 Na at 2.59–2.74 Å
O ×4 at 0.5423 0.3196 0.5033; neighbours 1 P at 1.55 Å, 1 Ge at 1.91 Å, 2 Na at 2.84–2.90 Å
O ×4 at 0.2598 0.3186 0.7701; neighbours 1 Si at 1.62 Å, 1 Ga at 1.99 Å, 3 Na at 2.31–2.38 Å
O ×4 at 0.0753 0.3454 0.4176; neighbours 1 Si at 1.61 Å, 1 Ga at 1.93 Å, 3 Na at 2.32–2.39 Å
O ×4 at 0.1543 0.0632 0.5664; neighbours 1 P at 1.52 Å, 1 Ga at 2.14 Å, 3 Na at 2.39–2.42 Å
O ×4 at 0.2391 0.1875 0.2244; neighbours 1 P at 1.55 Å, 1 Ge at 2.01 Å, 3 Na at 2.34–2.54 Å
O ×4 at 0.4136 0.1431 0.5564; neighbours 1 Si at 1.64 Å, 1 Ge at 1.88 Å, 3 Na at 2.32–2.54 Å
O ×4 at 0.3517 0.4137 0.4424; neighbours 1 Si at 1.65 Å, 1 Ge at 1.90 Å, 3 Na at 2.33–2.51 Å
Volume 231.4 Å³ per formula unit, formation energy -1224 kcal/mol

---

### Fe5P3O17
Space group C2 (No. 5), 100 atoms in the conventional cell
Cell: a = 13.974 Å, b = 5.108 Å, c = 15.971 Å, β = 90.63 °
Fe ×2 at 0.0000 0.0232 0.0000; neighbours 6 O at 1.88–2.20 Å, 2 Fe at 2.65 Å
Fe ×2 at 0.0000 0.0166 0.5000; neighbours 6 O at 1.90–2.16 Å, 2 Fe at 2.66 Å
Fe ×4 at 0.0665 0.9883 0.1553; neighbours 6 O at 1.88–2.15 Å, 1 Fe at 2.65 Å
Fe ×4 at 0.0638 0.9917 0.3441; neighbours 6 O at 1.91–2.18 Å, 1 Fe at 2.66 Å
Fe ×4 at 0.3367 0.2595 0.1427; neighbours 6 O at 1.69–2.47 Å
Fe ×4 at 0.3353 0.2559 0.3609; neighbours 6 O at 1.90–2.41 Å
P ×4 at 0.1585 0.5068 0.0442; neighbours 4 O at 1.51–1.57 Å
P ×4 at 0.1561 0.5038 0.4534; neighbours 4 O at 1.51–1.57 Å
P ×4 at 0.4792 0.9870 0.2499; neighbours 4 O at 1.49–1.57 Å
O ×4 at 0.0927 0.2626 0.0577; neighbours 1 P at 1.57 Å, 2 Fe at 2.00–2.13 Å
O ×4 at 0.0885 0.2607 0.4402; neighbours 1 P at 1.57 Å, 2 Fe at 2.01–2.09 Å
O ×4 at 0.4025 0.2504 0.9353; neighbours 1 P at 1.55 Å, 2 Fe at 1.94–2.20 Å
O ×4 at 0.4056 0.2504 0.5643; neighbours 1 P at 1.55 Å, 2 Fe at 1.96–2.16 Å
O ×4 at 0.3077 0.0376 0.0448; neighbours 1 P at 1.51 Å, 1 Fe at 1.97 Å
O ×4 at 0.3069 0.0238 0.4578; neighbours 1 P at 1.51 Å, 1 Fe at 1.99 Å
O ×4 at 0.2377 0.4890 0.1099; neighbours 1 P at 1.52 Å, 1 Fe at 1.88 Å
O ×4 at 0.2316 0.4859 0.3866; neighbours 1 P at 1.51 Å, 1 Fe at 1.91 Å
O ×4 at 0.2072 0.0114 0.2105; neighbours 1 O at 1.31 Å, 2 Fe at 2.15–2.47 Å
O ×4 at 0.2070 0.0202 0.2924; neighbours 1 O at 1.31 Å, 2 Fe at 2.18–2.41 Å
O ×4 at 0.0450 0.2424 0.2485; neighbours 1 P at 1.55 Å, 2 Fe at 2.00 Å
O ×4 at 0.4528 0.2316 0.7496; neighbours 1 P at 1.57 Å, 2 Fe at 2.01 Å
O ×4 at 0.4441 0.4725 0.1050; neighbours 3 Fe at 1.88–1.95 Å
O ×4 at 0.4405 0.4708 0.3934; neighbours 3 Fe at 1.90 Å
O ×4 at 0.4214 0.9844 0.1691; neighbours 1 P at 1.52 Å, 1 Fe at 1.88 Å
O ×4 at 0.4222 0.9770 0.3285; neighbours 1 P at 1.49 Å, 1 Fe at 1.95 Å
O ×4 at 0.3401 0.3813 0.2411; neighbours 2 Fe at 1.69–2.02 Å
Volume 285.0 Å³ per formula unit, formation energy -1043 kcal/mol

---

### Ca8Mn7TiO20
Space group Cm (No. 8), 72 atoms in the conventional cell
Cell: a = 10.695 Å, b = 10.680 Å, c = 7.555 Å, β = 90.39 °
Ca ×2 at 0.7436 0.5000 0.2669; neighbours 8 O at 2.37–2.52 Å
Ca ×2 at 0.7492 0.5000 0.7090; neighbours 8 O at 2.49–2.76 Å
Ca ×4 at 0.9926 0.7488 0.2586; neighbours 8 O at 2.33–2.57 Å
Ca ×4 at 0.0011 0.7398 0.7217; neighbours 9 O at 2.51–3.08 Å
Ca ×2 at 0.2421 0.5000 0.2678; neighbours 8 O at 2.41–2.48 Å
Ca ×2 at 0.2263 0.5000 0.8202; neighbours 8 O at 2.46–3.00 Å
Ti ×2 at 0.4966 0.5000 0.0075; neighbours 5 O at 1.78–1.93 Å
Mn ×2 at 0.4920 0.5000 0.4984; neighbours 5 O at 1.89–2.07 Å
Mn ×4 at 0.2415 0.2475 0.0266; neighbours 5 O at 1.89–1.97 Å
Mn ×4 at 0.2442 0.2536 0.5037; neighbours 5 O at 1.90–1.98 Å
Mn ×2 at 0.9874 0.5000 0.0284; neighbours 5 O at 1.91–2.00 Å
Mn ×2 at 0.9969 0.5000 0.4989; neighbours 5 O at 1.89–2.00 Å
O ×2 at 0.5046 0.5000 0.7722; neighbours 1 Ti at 1.78 Å, 1 Mn at 2.07 Å, 4 Ca at 2.66–3.00 Å
O ×4 at 0.3671 0.3785 0.0528; neighbours 1 Ti at 1.93 Å, 1 Mn at 1.95 Å, 3 Ca at 2.47–2.65 Å
O ×4 at 0.2340 0.2544 0.7656; neighbours 2 Mn at 1.97 Å, 4 Ca at 2.51–2.88 Å
O ×2 at 0.9992 0.5000 0.7641; neighbours 2 Mn at 2.00 Å, 4 Ca at 2.46–2.70 Å
O ×4 at 0.1152 0.8764 0.0798; neighbours 1 Ti at 1.91 Å, 1 Mn at 1.94 Å, 2 Ca at 2.33–2.37 Å
O ×4 at 0.1197 0.8758 0.4833; neighbours 2 Mn at 1.91–1.93 Å, 4 Ca at 2.49–2.65 Å
O ×4 at 0.8654 0.6254 0.0760; neighbours 2 Mn at 1.89 Å, 2 Ca at 2.34–2.37 Å
O ×4 at 0.8686 0.6248 0.4893; neighbours 2 Mn at 1.91 Å, 4 Ca at 2.49–2.57 Å
O ×4 at 0.3720 0.6271 0.4600; neighbours 2 Mn at 1.89 Å, 3 Ca at 2.40–2.79 Å
O ×4 at 0.1188 0.3766 0.0570; neighbours 2 Mn at 1.92–1.94 Å, 4 Ca at 2.44–3.08 Å
O ×4 at 0.1158 0.3726 0.4591; neighbours 2 Mn at 1.89 Å, 3 Ca at 2.38–2.63 Å
Volume 431.5 Å³ per formula unit, formation energy -2228 kcal/mol

---

### MgTiVO4
Space group C2 (No. 5), 14 atoms in the conventional cell
Cell: a = 6.381 Å, b = 8.408 Å, c = 2.936 Å, β = 93.08 °
Mg ×2 at 0.0000 0.7989 0.5000; neighbours 4 O at 1.91–2.02 Å
Ti ×2 at 0.0000 0.4719 0.5000; neighbours 6 O at 2.00–2.12 Å
V ×2 at 0.0000 0.0866 0.0000; neighbours 5 O at 1.86–2.16 Å
O ×2 at 0.0000 0.3078 0.0000; neighbours 1 V at 1.86 Å, 2 Ti at 2.01 Å
O ×4 at 0.3127 0.4925 0.5297; neighbours 2 V at 1.95–2.16 Å, 1 Ti at 2.00 Å, 1 Mg at 2.02 Å
O ×2 at 0.0000 0.6538 0.0000; neighbours 2 Mg at 1.91 Å, 2 Ti at 2.12 Å
Volume 78.7 Å³ per formula unit, formation energy -426 kcal/mol

---

### PbSe2O6
Space group P2_1/c (No. 14), 18 atoms in the conventional cell
Cell: a = 4.773 Å, b = 8.764 Å, c = 7.007 Å, β = 109.54 °
Pb ×2 at 0.5000 0.5000 0.0000; neighbours 6 O at 2.12–2.15 Å
Se ×4 at 0.1328 0.6538 0.3139; neighbours 3 O at 1.69–1.71 Å
O ×4 at 0.4189 0.9392 0.7737; neighbours 1 Se at 1.69 Å, 1 Pb at 2.15 Å
O ×4 at 0.1328 0.1524 0.4222; neighbours 1 Se at 1.71 Å, 1 Pb at 2.12 Å
O ×4 at 0.2236 0.8390 0.2914; neighbours 1 Se at 1.70 Å, 1 Pb at 2.14 Å
Volume 138.1 Å³ per formula unit, formation energy -183 kcal/mol

---

### NaLaScSbO6
Space group Pc (No. 7), 20 atoms in the conventional cell
Cell: a = 5.569 Å, b = 5.635 Å, c = 9.676 Å, β = 125.09 °
Na ×2 at 0.2552 0.7252 0.2513; neighbours 8 O at 2.41–2.82 Å
La ×2 at 0.7409 0.7894 0.7504; neighbours 12 O at 2.41–3.41 Å, 1 Sb at 3.28 Å
Sc ×2 at 0.9980 0.7435 0.4993; neighbours 6 O at 2.06–2.11 Å
Sb ×2 at 0.4997 0.2542 0.5005; neighbours 6 O at 1.96–1.99 Å, 1 La at 3.28 Å
O ×2 at 0.1769 0.2677 0.2574; neighbours 1 Sb at 1.98 Å, 1 Sc at 2.09 Å, 2 La at 2.41–3.20 Å, 1 Na at 2.62 Å
O ×2 at 0.8170 0.2313 0.7430; neighbours 1 Sb at 1.97 Å, 1 Sc at 2.08 Å, 1 Na at 2.41 Å, 2 La at 2.53–3.18 Å
O ×2 at 0.7405 0.4534 0.4580; neighbours 1 Sb at 1.96 Å, 1 Sc at 2.06 Å, 2 La at 2.43–3.40 Å, 2 Na at 2.73–2.82 Å
O ×2 at 0.2612 0.0408 0.5383; neighbours 1 Sb at 1.98 Å, 1 Sc at 2.11 Å, 1 Na at 2.46 Å, 2 La at 2.66–2.79 Å
O ×2 at 0.6688 0.9742 0.4599; neighbours 1 Sb at 1.99 Å, 1 Sc at 2.10 Å, 1 Na at 2.45 Å, 2 La at 2.64–2.80 Å
O ×2 at 0.3417 0.5353 0.5417; neighbours 1 Sb at 1.96 Å, 1 Sc at 2.08 Å, 2 La at 2.43–3.41 Å, 2 Na at 2.76–2.78 Å
Volume 124.2 Å³ per formula unit, formation energy -673 kcal/mol